Relaxed crystal structures (computed, ±0.07 eV per atom)

ThH6N2O10
Space group C2/c (No. 15), 76 atoms in the conventional cell
Cell: a = 13.964 Å, b = 8.987 Å, c = 5.893 Å, β = 101.49 °
Th ×4 at 0.5000 0.1478 0.7500; neighbours 10 O at 2.32–2.87 Å
H ×8 at 0.4217 0.3893 0.3805; neighbours 1 O at 0.97 Å
H ×8 at 0.6620 0.7263 0.6523; neighbours 1 O at 0.97 Å
H ×8 at 0.6489 0.9364 0.9683; neighbours 1 O at 0.97 Å
N ×8 at 0.8317 0.8664 0.8402; neighbours 3 O at 1.22–1.27 Å
O ×8 at 0.4223 0.3964 0.8648; neighbours 1 N at 1.27 Å, 1 Th at 2.63 Å
O ×8 at 0.7763 0.9546 0.9055; neighbours 1 N at 1.22 Å
O ×8 at 0.3036 0.2440 0.7481; neighbours 1 N at 1.25 Å, 1 Th at 2.87 Å
O ×8 at 0.5913 0.7167 0.6145; neighbours 2 H at 0.97 Å, 1 Th at 2.58 Å
O ×8 at 0.5854 0.9679 0.9912; neighbours 1 H at 0.97 Å, 2 Th at 2.32–2.36 Å
Volume 181.2 Å³ per formula unit, formation energy -24.74 eV per formula unit

---

NiV2H8O10
Space group P-1 (No. 2), 42 atoms in the conventional cell
Cell: a = 6.931 Å, b = 7.741 Å, c = 8.468 Å, α = 72.26 °, β = 70.77 °, γ = 67.93 °
V ×2 at 0.7896 0.0800 0.1305; neighbours 6 O at 1.60–2.35 Å
V ×2 at 0.7064 0.8585 0.9253; neighbours 5 O at 1.62–1.99 Å
Ni ×1 at 0.5000 0.5000 0.0000; neighbours 6 O at 1.88–2.04 Å
Ni ×1 at 0.0000 0.0000 0.5000; neighbours 6 O at 1.86–2.30 Å
H ×2 at 0.7952 0.5864 0.5363; neighbours 1 H at 0.74 Å
H ×2 at 0.7854 0.4903 0.3298; neighbours 1 H at 0.74 Å
H ×2 at 0.5679 0.3147 0.3112; neighbours 1 O at 0.98 Å
H ×2 at 0.9156 0.7234 0.6686; neighbours 1 O at 0.97 Å
H ×2 at 0.4750 0.8307 0.3654; neighbours 1 O at 0.97 Å
H ×2 at 0.0207 0.6759 0.1524; neighbours 1 O at 0.98 Å
H ×2 at 0.1990 0.4957 0.7640; neighbours 1 H at 0.74 Å
H ×2 at 0.2103 0.3149 0.5127; neighbours 1 H at 0.74 Å
O ×2 at 0.5741 0.9920 0.1198; neighbours 3 V at 1.90–1.99 Å
O ×2 at 0.9470 0.8785 0.9819; neighbours 3 V at 1.86–2.05 Å
O ×2 at 0.7031 0.6398 0.9893; neighbours 1 V at 1.62 Å, 1 Ni at 2.04 Å
O ×2 at 0.8346 0.9778 0.3156; neighbours 1 V at 1.60 Å, 1 Ni at 2.30 Å
O ×2 at 0.3968 0.6934 0.8089; neighbours 1 H at 0.98 Å, 1 V at 1.85 Å, 1 Ni at 1.96 Å
O ×2 at 0.1518 0.1462 0.3173; neighbours 1 H at 0.97 Å, 1 Ni at 1.88 Å, 1 V at 1.97 Å
O ×2 at 0.2080 0.7809 0.4366; neighbours 1 O at 1.42 Å, 1 Ni at 1.86 Å
O ×2 at 0.2938 0.6926 0.1134; neighbours 1 O at 1.40 Å, 1 Ni at 1.88 Å, 1 V at 2.35 Å
O ×2 at 0.5947 0.2415 0.5301; neighbours 1 H at 0.97 Å, 1 O at 1.42 Å
O ×2 at 0.8738 0.3793 0.7783; neighbours 1 H at 0.98 Å, 1 O at 1.40 Å
Volume 194.4 Å³ per formula unit, formation energy -21.84 eV per formula unit

---

Ca2CoTa2O8
Space group C2/c (No. 15), 52 atoms in the conventional cell
Cell: a = 18.635 Å, b = 6.244 Å, c = 5.411 Å, β = 91.43 °
Ca ×8 at 0.2076 0.3184 0.2436; neighbours 8 O at 2.18–2.94 Å
Ta ×8 at 0.3893 0.3506 0.2418; neighbours 6 O at 1.86–2.25 Å
Co ×4 at 0.5000 0.8672 0.2500; neighbours 6 O at 2.08–2.23 Å
O ×8 at 0.4309 0.3732 0.9054; neighbours 2 Ta at 2.00–2.08 Å, 1 Co at 2.16 Å, 1 Ca at 2.94 Å
O ×8 at 0.4438 0.1473 0.4137; neighbours 1 Ta at 1.86 Å, 2 Co at 2.08–2.23 Å
O ×8 at 0.3186 0.4449 0.4965; neighbours 2 Ta at 2.02–2.25 Å, 4 Ca at 2.23–2.90 Å
O ×8 at 0.3158 0.8508 0.6581; neighbours 1 Ta at 1.91 Å, 3 Ca at 2.18–2.33 Å
Volume 157.4 Å³ per formula unit, formation energy -37.82 eV per formula unit

---

Ti2N2O
Space group P1 (No. 1), 40 atoms in the conventional cell
Cell: a = 7.661 Å, b = 8.218 Å, c = 8.560 Å, α = 109.07 °, β = 107.77 °, γ = 101.57 °
Ti ×1 at 0.4898 0.9400 0.9094; neighbours 4 N at 1.96–2.15 Å, 1 O at 2.42 Å, 3 Ti at 2.79–2.88 Å
Ti ×1 at 0.2298 0.7578 0.5477; neighbours 3 N at 1.84–2.20 Å, 2 O at 1.96–2.02 Å, 2 Ti at 2.79–2.83 Å
Ti ×1 at 0.2901 0.5319 0.8346; neighbours 2 O at 1.94–2.08 Å, 4 N at 1.98–2.21 Å
Ti ×1 at 0.6922 0.9576 0.6616; neighbours 3 N at 1.95–2.07 Å, 2 O at 1.99–2.11 Å, 2 Ti at 2.86–2.89 Å
Ti ×1 at 0.0163 0.8633 0.8860; neighbours 4 N at 2.05–2.11 Å, 1 O at 2.07 Å, 1 Ti at 2.87 Å
Ti ×1 at 0.5235 0.2404 0.7322; neighbours 6 N at 2.01–2.50 Å, 2 Ti at 2.86–2.88 Å
Ti ×1 at 0.5637 0.5223 0.6019; neighbours 4 N at 1.90–2.78 Å, 2 O at 2.01–2.03 Å, 1 Ti at 2.88 Å
Ti ×1 at 0.9489 0.4950 0.9384; neighbours 6 N at 2.04–2.19 Å, 1 O at 2.58 Å, 1 Ti at 2.86 Å
Ti ×1 at 0.3209 0.2213 0.9806; neighbours 3 N at 1.92–2.12 Å, 2 O at 2.07–2.14 Å, 2 Ti at 2.71–2.86 Å
Ti ×1 at 0.0689 0.0408 0.6303; neighbours 2 O at 1.84–1.90 Å, 2 N at 1.93–2.04 Å, 2 Ti at 2.71–2.83 Å
Ti ×1 at 0.7501 0.7468 0.0337; neighbours 4 N at 1.90–2.14 Å, 1 O at 2.04 Å, 2 Ti at 2.86 Å
Ti ×1 at 0.4958 0.7062 0.2284; neighbours 4 O at 1.85–2.80 Å, 2 N at 1.88–2.01 Å
Ti ×1 at 0.8827 0.1803 0.0463; neighbours 4 N at 1.91–2.35 Å, 2 O at 2.04–2.13 Å, 3 Ti at 2.79–2.89 Å
Ti ×1 at 0.7767 0.4456 0.2615; neighbours 4 N at 1.90–2.10 Å, 2 O at 1.91–2.20 Å, 2 Ti at 2.79–2.83 Å
Ti ×1 at 0.2251 0.0197 0.2911; neighbours 2 O at 1.92–2.09 Å, 3 N at 2.00–2.06 Å
Ti ×1 at 0.7882 0.2437 0.4741; neighbours 2 O at 1.82–1.99 Å, 3 N at 1.91–2.09 Å, 1 Ti at 2.83 Å
N ×1 at 0.7993 0.2151 0.8290; neighbours 4 Ti at 1.91–2.10 Å
N ×1 at 0.5817 0.2174 0.0272; neighbours 5 Ti at 1.92–2.50 Å
N ×1 at 0.9994 0.4506 0.1670; neighbours 1 N at 1.32 Å, 3 Ti at 1.99–2.10 Å
N ×1 at 0.0631 0.5565 0.3401; neighbours 1 N at 1.32 Å, 2 Ti at 1.84–2.00 Å
N ×1 at 0.5099 0.1507 0.4679; neighbours 1 N at 1.43 Å, 4 Ti at 2.05–2.78 Å
N ×1 at 0.4339 0.7979 0.4464; neighbours 1 O at 1.47 Å, 3 Ti at 2.01–2.05 Å
N ×1 at 0.7480 0.8930 0.8824; neighbours 5 Ti at 2.03–2.15 Å
N ×1 at 0.2800 0.2703 0.7665; neighbours 4 Ti at 1.93–2.02 Å
N ×1 at 0.0036 0.4255 0.7111; neighbours 1 N at 1.39 Å, 3 Ti at 1.98–2.04 Å
N ×1 at 0.7174 0.4511 0.4626; neighbours 3 Ti at 1.90–1.96 Å
N ×1 at 0.0613 0.6144 0.7987; neighbours 1 N at 1.39 Å, 3 Ti at 1.98–2.07 Å
N ×1 at 0.6763 0.5085 0.8400; neighbours 4 Ti at 1.94–2.04 Å
N ×1 at 0.2236 0.9437 0.7963; neighbours 5 Ti at 1.98–2.20 Å
N ×1 at 0.4924 0.7980 0.0539; neighbours 4 Ti at 1.88–2.21 Å
N ×1 at 0.4022 0.2740 0.4913; neighbours 1 N at 1.43 Å, 3 Ti at 1.90–2.12 Å
N ×1 at 0.0204 0.7876 0.0958; neighbours 4 Ti at 1.90–2.19 Å
O ×1 at 0.5573 0.6836 0.4685; neighbours 1 N at 1.47 Å, 3 Ti at 2.01–2.11 Å
O ×1 at 0.8599 0.2102 0.2851; neighbours 3 Ti at 1.82–2.20 Å
O ×1 at 0.2994 0.4900 0.0629; neighbours 4 Ti at 1.85–2.58 Å
O ×1 at 0.3727 0.6301 0.6810; neighbours 4 Ti at 1.94–2.42 Å
O ×1 at 0.7164 0.6426 0.2128; neighbours 3 Ti at 1.90–2.04 Å
O ×1 at 0.1471 0.1214 0.0954; neighbours 4 Ti at 2.07–2.13 Å
O ×1 at 0.8077 0.0142 0.4983; neighbours 4 Ti at 1.90–2.80 Å
O ×1 at 0.1643 0.9408 0.4622; neighbours 3 Ti at 1.84–1.96 Å
Volume 57.2 Å³ per formula unit, formation energy -7.66 eV per formula unit

---

AgCrSnSe2S2
Space group Imm2 (No. 44), 28 atoms in the conventional cell
Cell: a = 7.417 Å, b = 7.693 Å, c = 10.631 Å
Cr ×4 at 0.2409 0.5000 0.1289; neighbours 3 S at 2.44 Å, 3 Se at 2.53 Å
Ag ×2 at 0.0000 0.5000 0.7300; neighbours 4 Se at 2.49–2.55 Å
Ag ×2 at 0.5000 0.5000 0.5156; neighbours 4 S at 2.52–2.57 Å
Sn ×4 at 0.5000 0.7555 0.8713; neighbours 3 S at 2.54–2.58 Å, 3 Se at 2.66–2.68 Å
Se ×4 at 0.7447 0.5000 0.8910; neighbours 1 Cr at 2.53 Å, 1 Ag at 2.55 Å, 2 Sn at 2.68 Å
Se ×4 at 0.5000 0.2852 0.1195; neighbours 1 Ag at 2.49 Å, 2 Cr at 2.54 Å, 1 Sn at 2.66 Å
S ×4 at 0.7631 0.5000 0.3580; neighbours 1 Cr at 2.44 Å, 1 Ag at 2.57 Å, 2 Sn at 2.58 Å
S ×4 at 0.0000 0.7153 0.1335; neighbours 2 Cr at 2.44 Å, 1 Ag at 2.52 Å, 1 Sn at 2.54 Å
Volume 151.6 Å³ per formula unit, formation energy -3.94 eV per formula unit

---

Cr5S6
Space group P-31c (No. 163), 22 atoms in the conventional cell
Cell: a = 5.970 Å, c = 11.455 Å
Cr ×4 at 0.6667 0.3333 0.4932; neighbours 6 S at 2.40–2.44 Å
Cr ×2 at 0.0000 0.0000 0.2500; neighbours 6 S at 2.49 Å
Cr ×2 at 0.0000 0.0000 0.5000; neighbours 6 S at 2.42 Å
Cr ×2 at 0.6667 0.3333 0.7500; neighbours 6 S at 2.46 Å
S ×12 at 0.3364 0.0064 0.8802; neighbours 5 Cr at 2.40–2.49 Å
Volume 176.8 Å³ per formula unit, formation energy -9.28 eV per formula unit


Relaxed crystal structures (±1.2 kcal/mol per atom)

CsPb2Br5
Space group I4/mcm (No. 140), 32 atoms in the conventional cell
Cell: a = 8.403 Å, c = 14.902 Å
Cs ×4 at 0.0000 0.0000 0.2500; neighbours 10 Br at 3.65–3.73 Å
Pb ×8 at 0.8311 0.6689 0.5000; neighbours 8 Br at 2.87–3.34 Å
Br ×4 at 0.0000 0.0000 0.0000; neighbours 4 Pb at 3.12 Å, 2 Cs at 3.73 Å
Br ×16 at 0.6535 0.8465 0.3691; neighbours 3 Pb at 2.87–3.34 Å, 2 Cs at 3.65 Å
Volume 263.0 Å³ per formula unit, formation energy -229 kcal/mol

LiRhGeO4
Space group Imma (No. 74), 28 atoms in the conventional cell
Cell: a = 5.728 Å, b = 6.002 Å, c = 8.304 Å
Li ×4 at 0.5000 0.7500 0.3774; neighbours 4 O at 1.95–2.04 Å
Ge ×4 at 0.2500 0.2500 0.2500; neighbours 6 O at 1.87–1.93 Å, 2 Ge at 2.86 Å
Rh ×4 at 0.0000 0.0000 0.5000; neighbours 6 O at 2.03 Å
O ×8 at 0.5000 0.9646 0.7560; neighbours 2 Ge at 1.93 Å, 1 Rh at 2.04 Å, 1 Li at 2.04 Å
O ×8 at 0.7648 0.2500 0.4747; neighbours 1 Ge at 1.87 Å, 1 Li at 1.95 Å, 2 Rh at 2.03 Å
Volume 71.4 Å³ per formula unit, formation energy -285 kcal/mol

SrMg6Co
Space group Amm2 (No. 38), 16 atoms in the conventional cell
Cell: a = 4.852 Å, b = 6.052 Å, c = 13.536 Å
Sr ×2 at 0.5000 0.5000 0.2023; neighbours 2 Co at 3.34 Å, 14 Mg at 3.36–4.05 Å, 2 Sr at 4.85 Å
Mg ×4 at 0.5000 0.2410 0.4411; neighbours 1 Co at 2.63 Å, 8 Mg at 2.92–3.50 Å, 2 Sr at 3.59–3.82 Å
Mg ×4 at 0.0000 0.7631 0.0767; neighbours 2 Co at 2.83 Å, 6 Mg at 2.87–3.22 Å, 2 Sr at 3.36 Å
Mg ×2 at 0.0000 0.0000 0.2896; neighbours 8 Mg at 3.22–3.50 Å, 4 Sr at 4.05 Å
Mg ×2 at 0.0000 0.5000 0.3750; neighbours 8 Mg at 3.02–3.24 Å, 2 Sr at 3.37 Å
Co ×2 at 0.5000 0.0000 0.0970; neighbours 6 Mg at 2.63–2.83 Å, 2 Sr at 3.34 Å
Volume 198.7 Å³ per formula unit, formation energy 33 kcal/mol